Crystal structure (calculated, from a machine-learned potential, ±1.2 kcal/mol per atom)

### GdCuAs2
Space group P4/nmm (No. 129), 8 atoms in the conventional cell, origin choice 2
Cell: a = 3.896 Å, c = 9.834 Å
Gd ×2 at 0.7500 0.7500 0.7626; neighbours 8 As at 2.94–3.04 Å, 4 Cu at 3.23 Å, 4 Gd at 3.90 Å
Cu ×2 at 0.7500 0.2500 0.5000; neighbours 4 As at 2.50 Å, 4 Cu at 2.76 Å, 4 Gd at 3.23 Å
As ×2 at 0.2500 0.7500 0.0000; neighbours 4 As at 2.76 Å, 4 Gd at 3.04 Å
As ×2 at 0.2500 0.2500 0.6591; neighbours 4 Cu at 2.50 Å, 4 Gd at 2.94 Å
Volume 74.7 Å³ per formula unit, formation energy -90 kcal/mol
Same arrangement of atoms: YCuAs2, TmCuAs2, SmFeSb2, UPdAs2